Relaxed crystal structures (computed, from a machine-learned potential, ±0.05 eV/atom)

### TaMnOs2
Space group P4/mmm (No. 123), 4 atoms in the conventional cell
Cell: a = 4.320 Å, c = 3.162 Å
Ta ×1 at 0.0000 0.0000 0.0000; neighbours 8 Os at 2.68 Å, 4 Mn at 3.05 Å, 2 Ta at 3.16 Å
Mn ×1 at 0.5000 0.5000 0.0000; neighbours 8 Os at 2.68 Å, 4 Ta at 3.05 Å, 2 Mn at 3.16 Å
Os ×2 at 0.0000 0.5000 0.5000; neighbours 4 Mn at 2.68 Å, 4 Ta at 2.68 Å, 6 Os at 3.05–3.16 Å
Volume 59.0 Å³ per formula unit, formation energy -0.216 eV/atom
Same arrangement of atoms: Nb2CrRu, Pd2AgSb, MgCo2Sn, Zr2TcIr

---

### LiNiP2O7
Space group C2 (No. 5), 22 atoms in the conventional cell
Cell: a = 6.537 Å, b = 7.832 Å, c = 4.424 Å, β = 106.75 °
Li ×2 at 0.0000 0.4938 0.5000; neighbours 4 O at 1.95–1.98 Å
Ni ×2 at 0.0000 0.1203 0.5000; neighbours 6 O at 1.86–2.10 Å
P ×4 at 0.7988 0.7798 0.0941; neighbours 4 O at 1.50–1.59 Å
O ×4 at 0.1212 0.2981 0.7790; neighbours 1 P at 1.54 Å, 1 Ni at 1.88 Å, 1 Li at 1.98 Å
O ×4 at 0.7615 0.6466 0.3169; neighbours 1 P at 1.50 Å, 1 Li at 1.95 Å, 1 Ni at 2.10 Å
O ×4 at 0.3373 0.4575 0.2284; neighbours 1 P at 1.51 Å, 1 Ni at 1.86 Å
O ×2 at 0.0000 0.7094 0.0000; neighbours 2 P at 1.59 Å
Volume 108.4 Å³ per formula unit, formation energy -2.155 eV/atom

---

### AuSCl5
Space group P2_1/c (No. 14), 28 atoms in the conventional cell
Cell: a = 7.979 Å, b = 8.119 Å, c = 12.755 Å, β = 115.83 °
Au ×4 at 0.9097 0.6723 0.3435; neighbours 3 Cl at 2.26–2.30 Å, 1 S at 2.33 Å
S ×4 at 0.7663 0.7739 0.9649; neighbours 2 Cl at 1.99 Å, 1 Au at 2.33 Å
Cl ×4 at 0.4997 0.6614 0.3819; neighbours 1 S at 1.99 Å
Cl ×4 at 0.1768 0.8479 0.0149; neighbours 1 Au at 2.30 Å
Cl ×4 at 0.0704 0.8851 0.7376; neighbours 1 Au at 2.28 Å
Cl ×4 at 0.6437 0.7925 0.6785; neighbours 1 Au at 2.26 Å
Cl ×4 at 0.7488 0.5288 0.9515; neighbours 1 S at 2.00 Å
Volume 185.9 Å³ per formula unit, formation energy -0.312 eV/atom

---

### Ca4P6O19
Space group P-1 (No. 2), 58 atoms in the conventional cell
Cell: a = 6.844 Å, b = 9.132 Å, c = 12.776 Å, α = 109.71 °, β = 99.82 °, γ = 91.87 °
Ca ×2 at 0.8098 0.9918 0.3656; neighbours 8 O at 2.36–2.84 Å
Ca ×2 at 0.6448 0.1285 0.8797; neighbours 7 O at 2.20–3.07 Å
Ca ×2 at 0.9015 0.3501 0.6659; neighbours 7 O at 2.24–2.74 Å
Ca ×2 at 0.9742 0.8165 0.8516; neighbours 7 O at 2.29–2.59 Å
P ×2 at 0.1253 0.1867 0.8805; neighbours 4 O at 1.50–1.60 Å
P ×2 at 0.7946 0.3703 0.3796; neighbours 4 O at 1.49–1.60 Å
P ×2 at 0.7273 0.9481 0.6249; neighbours 4 O at 1.51–1.62 Å
P ×2 at 0.6262 0.6689 0.4170; neighbours 4 O at 1.47–1.62 Å
P ×2 at 0.2872 0.4620 0.0929; neighbours 4 O at 1.47–1.61 Å
P ×2 at 0.4652 0.7577 0.8483; neighbours 4 O at 1.49–1.59 Å
O ×2 at 0.2454 0.3474 0.9666; neighbours 2 P at 1.57–1.60 Å
O ×2 at 0.2195 0.2668 0.6301; neighbours 1 P at 1.50 Å, 2 Ca at 2.38 Å
O ×2 at 0.0045 0.7739 0.2111; neighbours 1 P at 1.50 Å, 3 Ca at 2.25–3.07 Å
O ×2 at 0.5759 0.3826 0.6510; neighbours 1 P at 1.47 Å, 1 Ca at 2.24 Å
O ×2 at 0.1606 0.7232 0.5453; neighbours 1 P at 1.49 Å, 2 Ca at 2.45–2.51 Å
O ×2 at 0.6928 0.1875 0.0846; neighbours 1 P at 1.49 Å, 2 Ca at 2.29–2.45 Å
O ×2 at 0.6089 0.7858 0.5362; neighbours 2 P at 1.56–1.62 Å
O ×2 at 0.6630 0.3799 0.9058; neighbours 1 P at 1.47 Å, 1 Ca at 2.20 Å
O ×2 at 0.6093 0.2746 0.2829; neighbours 2 P at 1.59 Å
O ×2 at 0.2885 0.4757 0.5497; neighbours 2 P at 1.58–1.62 Å
O ×2 at 0.1105 0.0964 0.2984; neighbours 1 P at 1.51 Å, 2 Ca at 2.31–2.63 Å
O ×2 at 0.3496 0.1341 0.1205; neighbours 1 P at 1.49 Å, 2 Ca at 2.34–2.40 Å
O ×2 at 0.2870 0.0862 0.8365; neighbours 1 P at 1.52 Å, 2 Ca at 2.40 Å
O ×2 at 0.4909 0.4065 0.1447; neighbours 2 P at 1.57–1.61 Å
O ×2 at 0.8715 0.5672 0.8477; neighbours 1 P at 1.49 Å, 2 Ca at 2.34–2.54 Å
O ×2 at 0.1794 0.9661 0.4409; neighbours 1 P at 1.52 Å, 3 Ca at 2.36–2.74 Å
O ×2 at 0.0010 0.1168 0.9438; neighbours 1 P at 1.53 Å, 3 Ca at 2.45–2.58 Å
O ×2 at 0.9500 0.4064 0.3210; neighbours 1 P at 1.49 Å, 2 Ca at 2.36–2.59 Å
O ×2 at 0.4365 0.9718 0.3186; neighbours 1 P at 1.51 Å, 2 Ca at 2.34–2.51 Å
Volume 368.6 Å³ per formula unit, formation energy -2.959 eV/atom

---

### Y2Pd2Pb
Space group P4/mbm (No. 127), 10 atoms in the conventional cell
Cell: a = 7.705 Å, c = 3.648 Å
Y ×4 at 0.1736 0.6736 0.5000; neighbours 6 Pd at 2.85–2.96 Å, 4 Pb at 3.38 Å, 7 Y at 3.65–4.03 Å
Pd ×4 at 0.3748 0.8748 0.0000; neighbours 1 Pd at 2.73 Å, 6 Y at 2.85–2.96 Å, 2 Pb at 3.04 Å
Pb ×2 at 0.5000 0.5000 0.0000; neighbours 4 Pd at 3.04 Å, 8 Y at 3.38 Å, 2 Pb at 3.65 Å
Volume 108.3 Å³ per formula unit, formation energy -0.934 eV/atom
Same arrangement of atoms: Hf2Ni2Sn, Lu2Ni2In, Sc2Ni2In

---

### Y4ZnGa3
Space group Imm2 (No. 44), 16 atoms in the conventional cell
Cell: a = 4.020 Å, b = 4.297 Å, c = 21.871 Å
Y ×2 at 0.0000 0.0000 0.3195; neighbours 6 Ga at 3.03–3.19 Å, 1 Zn at 3.15 Å, 10 Y at 3.65–4.30 Å
Y ×2 at 0.0000 0.5000 0.0723; neighbours 5 Ga at 3.04–3.05 Å, 2 Zn at 3.11 Å, 10 Y at 3.77–4.30 Å
Y ×2 at 0.5000 0.0000 0.1803; neighbours 7 Ga at 3.02–3.17 Å, 10 Y at 3.65–4.30 Å
Y ×2 at 0.5000 0.5000 0.4272; neighbours 4 Zn at 3.05 Å, 3 Ga at 3.06–3.15 Å, 10 Y at 3.77–4.30 Å
Zn ×2 at 0.0000 0.0000 0.4635; neighbours 2 Ga at 2.69 Å, 7 Y at 3.05–3.15 Å
Ga ×2 at 0.0000 0.5000 0.2118; neighbours 2 Ga at 2.60 Å, 7 Y at 3.02–3.19 Å
Ga ×2 at 0.5000 0.0000 0.0378; neighbours 2 Zn at 2.69 Å, 7 Y at 3.04–3.15 Å
Ga ×2 at 0.5000 0.5000 0.2871; neighbours 2 Ga at 2.60 Å, 7 Y at 3.03–3.17 Å
Volume 188.9 Å³ per formula unit, formation energy -0.637 eV/atom

* * *

HNS7
Space group Pnma (No. 62), 36 atoms in the conventional cell
Cell: a = 7.728 Å, b = 13.056 Å, c = 7.588 Å
H ×4 at 0.3848 0.2500 0.1918; neighbours 1 N at 1.02 Å
S ×4 at 0.1150 0.2500 0.7964; neighbours 2 S at 2.06 Å
S ×8 at 0.1596 0.1369 0.2439; neighbours 1 N at 1.67 Å, 1 S at 2.06 Å
S ×8 at 0.2212 0.0815 0.4899; neighbours 2 S at 2.06 Å
S ×8 at 0.0262 0.1237 0.6621; neighbours 2 S at 2.06 Å
N ×4 at 0.2548 0.2500 0.2115; neighbours 1 H at 1.02 Å, 2 S at 1.67 Å
Volume 191.4 Å³ per formula unit, formation energy 0.063 eV/atom

Ca5I2O12
Space group R-3c (No. 167), 342 atoms in the conventional cell
Cell: a = 9.589 Å, c = 54.410 Å
Ca ×36 at 0.3448 0.3225 0.3531; neighbours 8 O at 2.39–2.71 Å
Ca ×36 at 0.3590 0.3262 0.5493; neighbours 8 O at 2.33–2.61 Å
Ca ×12 at 0.0000 0.0000 0.6039; neighbours 9 O at 2.35–2.65 Å
Ca ×6 at 0.3333 0.6667 0.4167; neighbours 6 O at 2.29 Å
I ×18 at 0.6628 0.9962 0.4167; neighbours 6 O at 1.84–1.90 Å
I ×12 at 0.0000 0.0000 0.6618; neighbours 6 O at 1.85–1.89 Å
I ×6 at 0.0000 0.0000 0.5000; neighbours 6 O at 1.87 Å
O ×36 at 0.3302 0.4735 0.3916; neighbours 1 I at 1.90 Å, 4 Ca at 2.29–2.61 Å
O ×36 at 0.0041 0.8393 0.5188; neighbours 1 I at 1.87 Å, 4 Ca at 2.41–2.71 Å
O ×36 at 0.4626 0.6097 0.3461; neighbours 1 I at 1.85 Å, 3 Ca at 2.43–2.47 Å
O ×36 at 0.1796 0.1195 0.6412; neighbours 1 I at 1.89 Å, 3 Ca at 2.36–2.54 Å
O ×36 at 0.1966 0.8823 0.6078; neighbours 1 I at 1.84 Å, 3 Ca at 2.33–2.65 Å
O ×36 at 0.2442 0.1352 0.5821; neighbours 1 I at 1.87 Å, 3 Ca at 2.35–2.57 Å
Volume 240.7 Å³ per formula unit, formation energy −2.178 eV/atom
Same arrangement of atoms: Ca5Re2O12

Cs4Zr3Te16
Space group P2_1/c (No. 14), 92 atoms in the conventional cell
Cell: a = 11.967 Å, b = 18.950 Å, c = 17.372 Å, β = 120.81 °
Cs ×4 at 0.1677 0.8471 0.0870; neighbours 12 Te at 3.72–4.16 Å, 1 Zr at 5.10 Å, 4 Cs at 5.32–5.94 Å
Cs ×4 at 0.6955 0.1415 0.5567; neighbours 12 Te at 3.87–4.61 Å, 1 Zr at 5.23 Å, 4 Cs at 5.32–6.07 Å
Cs ×4 at 0.2526 0.1391 0.6048; neighbours 9 Te at 3.63–4.23 Å, 3 Cs at 4.07–5.90 Å, 1 Zr at 5.00 Å
Cs ×4 at 0.7323 0.6252 0.6562; neighbours 12 Te at 3.80–4.56 Å, 3 Cs at 4.07–6.07 Å, 1 Zr at 4.69 Å
Zr ×4 at 0.1000 0.1145 0.2511; neighbours 8 Te at 2.90–3.07 Å, 2 Zr at 3.89–4.22 Å, 1 Cs at 5.10 Å
Zr ×4 at 0.7604 0.1145 0.2302; neighbours 8 Te at 2.91–3.00 Å, 2 Zr at 3.89–3.93 Å, 1 Cs at 4.69 Å
Zr ×4 at 0.4164 0.3843 0.7078; neighbours 8 Te at 2.88–3.06 Å, 2 Zr at 3.93–4.22 Å, 2 Cs at 5.00–5.23 Å
Te ×4 at 0.6789 0.0518 0.3465; neighbours 2 Zr at 2.91–3.06 Å, 2 Te at 2.94 Å, 2 Cs at 3.71–3.94 Å
Te ×4 at 0.5740 0.2332 0.1957; neighbours 1 Te at 2.77 Å, 2 Zr at 2.99 Å, 3 Cs at 4.06–4.14 Å
Te ×4 at 0.2156 0.3230 0.5373; neighbours 1 Te at 2.76 Å, 1 Zr at 2.93 Å, 3 Cs at 3.63–3.97 Å
Te ×4 at 0.9944 0.9612 0.6435; neighbours 2 Zr at 2.97 Å, 2 Te at 2.97–3.05 Å, 3 Cs at 4.23–4.61 Å
Te ×4 at 0.4872 0.5443 0.3975; neighbours 2 Zr at 2.94 Å, 2 Te at 2.97–3.02 Å, 2 Cs at 3.95–4.20 Å
Te ×4 at 0.5433 0.4606 0.2735; neighbours 2 Te at 2.95–3.02 Å, 1 Zr at 2.97 Å, 3 Cs at 3.72–4.37 Å
Te ×4 at 0.0251 0.2418 0.1439; neighbours 1 Te at 2.77 Å, 1 Zr at 2.90 Å, 4 Cs at 3.84–4.08 Å
Te ×4 at 0.4922 0.2400 0.3186; neighbours 1 Te at 2.77 Å, 1 Zr at 2.88 Å, 4 Cs at 3.89–4.07 Å
Te ×4 at 0.0513 0.7684 0.7308; neighbours 1 Te at 2.77 Å, 2 Zr at 2.98 Å, 3 Cs at 4.07–4.31 Å
Te ×4 at 0.1448 0.4348 0.6048; neighbours 1 Te at 2.76 Å, 2 Zr at 2.95–3.00 Å, 2 Cs at 3.88–4.16 Å
Te ×4 at 0.3773 0.6550 0.4608; neighbours 2 Te at 2.93–2.97 Å, 1 Zr at 2.95 Å, 3 Cs at 3.89–4.09 Å
Te ×4 at 0.9390 0.0410 0.7726; neighbours 1 Zr at 2.98 Å, 2 Te at 2.98–3.05 Å, 3 Cs at 3.82–3.91 Å
Te ×4 at 0.3043 0.3174 0.9155; neighbours 1 Te at 2.76 Å, 1 Zr at 2.94 Å, 3 Cs at 3.74–4.10 Å
Te ×4 at 0.6280 0.9351 0.6453; neighbours 1 Te at 2.76 Å, 2 Zr at 2.95–3.02 Å, 2 Cs at 3.94–4.43 Å
Te ×4 at 0.8360 0.0522 0.1099; neighbours 2 Zr at 2.92–3.07 Å, 2 Te at 2.93–2.98 Å, 2 Cs at 3.81–3.90 Å
Te ×4 at 0.0991 0.6500 0.0766; neighbours 2 Te at 2.94–2.97 Å, 1 Zr at 2.96 Å, 3 Cs at 3.76–4.16 Å
Volume 845.8 Å³ per formula unit, formation energy −0.854 eV/atom